# Relaxed crystal structure (computed, from a machine-learned potential, ±0.03 eV per atom)

CaMn2P4O14
Space group P1 (No. 1), 21 atoms in the conventional cell
Cell: a = 5.009 Å, b = 6.739 Å, c = 8.460 Å, α = 100.46 °, β = 103.92 °, γ = 104.92 °
Ca ×1 at 0.3180 0.5617 0.7181; neighbours 10 O at 2.18–2.97 Å
Mn ×1 at 0.2801 0.7591 0.3514; neighbours 6 O at 1.84–2.29 Å
Mn ×1 at 0.6914 0.2123 0.6286; neighbours 6 O at 1.88–2.26 Å
P ×1 at 0.1300 0.2293 0.3742; neighbours 4 O at 1.49–1.56 Å
P ×1 at 0.2538 0.1765 0.8720; neighbours 4 O at 1.45–1.62 Å
P ×1 at 0.7500 0.8381 0.1332; neighbours 4 O at 1.48–1.61 Å
P ×1 at 0.8683 0.7700 0.6197; neighbours 4 O at 1.50–1.58 Å
O ×1 at 0.2672 0.4526 0.3728; neighbours 1 P at 1.49 Å, 1 Mn at 2.09 Å, 1 Ca at 2.81 Å
O ×1 at 0.3616 0.1189 0.4263; neighbours 1 P at 1.55 Å, 2 Mn at 1.94–2.29 Å
O ×1 at 0.4494 0.2497 0.7629; neighbours 1 P at 1.55 Å, 1 Mn at 1.88 Å, 1 Ca at 2.42 Å
O ×1 at 0.9874 0.7312 0.1609; neighbours 1 P at 1.54 Å, 1 Mn at 1.84 Å
O ×1 at 0.5942 0.7947 0.9522; neighbours 1 P at 1.48 Å, 1 Ca at 2.18 Å
O ×1 at 0.0335 0.7490 0.4950; neighbours 1 P at 1.50 Å, 1 Mn at 1.93 Å, 1 Ca at 2.77 Å
O ×1 at 0.0945 0.9247 0.7886; neighbours 2 P at 1.58–1.62 Å, 1 Ca at 2.97 Å
O ×1 at 0.9186 0.0901 0.1993; neighbours 2 P at 1.56–1.61 Å
O ×1 at 0.9634 0.2338 0.5041; neighbours 1 P at 1.53 Å, 1 Mn at 1.91 Å, 1 Ca at 2.51 Å
O ×1 at 0.3938 0.2147 0.0508; neighbours 1 P at 1.45 Å
O ×1 at 0.0142 0.2826 0.8238; neighbours 1 P at 1.56 Å, 1 Mn at 1.90 Å, 1 Ca at 2.54 Å
O ×1 at 0.5640 0.7875 0.2458; neighbours 1 P at 1.51 Å, 1 Mn at 1.84 Å
O ×1 at 0.6135 0.8581 0.5761; neighbours 1 P at 1.54 Å, 2 Mn at 2.07–2.26 Å, 1 Ca at 2.80 Å
O ×1 at 0.7754 0.5624 0.6666; neighbours 1 P at 1.51 Å, 1 Mn at 2.24 Å, 2 Ca at 2.43–2.65 Å
Volume 258.7 Å³ per formula unit, formation energy -52.14 eV per formula unit


# Relaxed crystal structure (±0.7 kcal/mol per atom)

NiNdEuSbO6
Space group F-43m (No. 216), 40 atoms in the conventional cell
Cell: a = 7.855 Å
Nd ×4; neighbours 12 O at 2.78 Å
Eu ×4; neighbours 12 O at 2.78 Å
Ni ×4; neighbours 6 O at 1.99 Å
Sb ×4; neighbours 6 O at 1.94 Å
O ×24; neighbours 1 Sb at 1.94 Å, 1 Ni at 1.99 Å, 2 Nd at 2.78 Å, 2 Eu at 2.78 Å
Volume 121.2 Å³ per formula unit, formation energy -564 kcal/mol
Same arrangement of atoms: KLaCeGeO6, SrZnSnWO6, BaSrCuBiO6, KCeHfZrO6